Crystal structure (computed, ±0.7 kcal/mol per atom)

### Li5V3P8O29
Space group P1 (No. 1), 90 atoms in the conventional cell
Cell: a = 9.494 Å, b = 9.531 Å, c = 13.930 Å, α = 89.11 °, β = 88.46 °, γ = 60.28 °
Li: neighbours 4 to 5 O at 1.89–2.35 Å
V: neighbours 6 O at 1.77–2.03 Å
P: neighbours 4 O at 1.46–1.61 Å
O: neighbours 1 to 2 P at 1.46–1.61 Å, 0 to 3 Li at 1.89–2.35 Å, 0 to 1 V at 1.77–2.03 Å
Volume 547.1 Å³ per formula unit, formation energy -2571 kcal/mol